Crystal structures (computed, ±3 kJ/mol per atom)

CaCeMnO4
Space group I-42d (No. 122), 56 atoms in the conventional cell
Cell: a = 5.213 Å, c = 25.852 Å
Ca ×8 at 0.0000 0.5000 0.5753; neighbours 9 O at 2.30–2.98 Å
Ce ×8 at 0.5000 0.0000 0.5719; neighbours 9 O at 2.32–2.82 Å
Mn ×4 at 0.0000 0.5000 0.7500; neighbours 6 O at 1.88–2.22 Å
Mn ×4 at 0.5000 0.0000 0.7500; neighbours 6 O at 1.87–2.28 Å
O ×8 at 0.0000 0.5000 0.6642; neighbours 1 Mn at 2.22 Å, 3 Ca at 2.30–2.62 Å, 2 Ce at 2.63 Å
O ×8 at 0.5000 0.0000 0.6618; neighbours 1 Mn at 2.28 Å, 3 Ce at 2.32–2.64 Å, 2 Ca at 2.63 Å
O ×16 at 0.7024 0.2041 0.4972; neighbours 2 Mn at 1.87 Å, 2 Ca at 2.40–2.98 Å, 2 Ce at 2.44–2.82 Å
Volume 87.8 Å³ per formula unit, formation energy -2055 kJ/mol

Ca2CeO4
Space group Pbam (No. 55), 14 atoms in the conventional cell
Cell: a = 5.800 Å, b = 9.896 Å, c = 3.495 Å
Ca ×4 at 0.5609 0.1786 0.5000; neighbours 7 O at 2.31–2.97 Å
Ce ×2 at 0.5000 0.5000 0.0000; neighbours 6 O at 2.19–2.27 Å
O ×4 at 0.6531 0.7028 0.0000; neighbours 1 Ce at 2.19 Å, 4 Ca at 2.42–2.44 Å
O ×4 at 0.7399 0.4604 0.5000; neighbours 2 Ce at 2.27 Å, 3 Ca at 2.31–2.97 Å
Volume 100.3 Å³ per formula unit, formation energy -2339 kJ/mol

CaCe4Si3O13
Space group P6_3 (No. 173), 42 atoms in the conventional cell
Cell: a = 9.546 Å, c = 7.052 Å
Ca ×2 at 0.6667 0.3333 0.5069; neighbours 9 O at 2.36–3.04 Å
Ce ×2 at 0.3333 0.6667 0.5057; neighbours 9 O at 2.48–2.66 Å
Ce ×6 at 0.2440 0.0126 0.7535; neighbours 8 O at 2.29–3.16 Å
Si ×6 at 0.0295 0.6275 0.7524; neighbours 4 O at 1.61–1.63 Å
O ×6 at 0.8355 0.5115 0.7446; neighbours 1 Si at 1.61 Å, 1 Ca at 2.36 Å, 2 Ce at 2.48–2.71 Å
O ×6 at 0.1023 0.7400 0.5632; neighbours 1 Si at 1.63 Å, 3 Ce at 2.41–2.66 Å
O ×6 at 0.9255 0.2442 0.4262; neighbours 1 Si at 1.63 Å, 3 Ce at 2.40–3.16 Å, 1 Ca at 3.04 Å
O ×2 at 0.0000 0.0000 0.7107; neighbours 3 Ce at 2.29 Å
O ×6 at 0.1274 0.5297 0.7690; neighbours 1 Si at 1.62 Å, 1 Ca at 2.41 Å, 2 Ce at 2.47–2.54 Å
Volume 278.2 Å³ per formula unit, formation energy -7430 kJ/mol

SrCaCeTiO6
Space group F-43m (No. 216), 40 atoms in the conventional cell
Cell: a = 8.225 Å
Sr ×4 at 0.2500 0.7500 0.7500; neighbours 12 O at 2.91 Å
Ca ×4 at 0.7500 0.2500 0.2500; neighbours 12 O at 2.91 Å
Ce ×4 at 0.0000 0.0000 0.0000; neighbours 6 O at 2.17 Å
Ti ×4 at 0.5000 0.5000 0.5000; neighbours 6 O at 1.94 Å
O ×24 at 0.5000 0.5000 0.2644; neighbours 1 Ti at 1.94 Å, 1 Ce at 2.17 Å, 2 Sr at 2.91 Å, 2 Ca at 2.91 Å
Volume 139.1 Å³ per formula unit, formation energy -3199 kJ/mol

---

Crystal structures (±0.05 eV/atom)

### CaCe3V4O16
Space group Pmm2 (No. 25), 24 atoms in the conventional cell
Cell: a = 7.250 Å, b = 7.270 Å, c = 6.402 Å
Ca ×1 at 0.0000 0.5000 0.4971; neighbours 8 O at 2.38–2.55 Å
Ce ×1 at 0.5000 0.0000 0.0015; neighbours 8 O at 2.36–2.50 Å
Ce ×1 at 0.0000 0.0000 0.2476; neighbours 8 O at 2.38–2.49 Å
Ce ×1 at 0.5000 0.5000 0.7544; neighbours 8 O at 2.30–2.45 Å
V ×1 at 0.5000 0.5000 0.2549; neighbours 4 O at 1.69–1.73 Å
V ×1 at 0.0000 0.0000 0.7458; neighbours 4 O at 1.69–1.73 Å
V ×1 at 0.5000 0.0000 0.5034; neighbours 4 O at 1.70–1.72 Å
V ×1 at 0.0000 0.5000 0.9960; neighbours 4 O at 1.69–1.74 Å
O ×2 at 0.5000 0.3217 0.0756; neighbours 1 V at 1.73 Å, 2 Ce at 2.39–2.43 Å
O ×2 at 0.0000 0.8199 0.5782; neighbours 1 V at 1.69 Å, 1 Ca at 2.38 Å, 1 Ce at 2.49 Å
O ×2 at 0.6790 0.0000 0.3329; neighbours 1 V at 1.70 Å, 2 Ce at 2.39–2.49 Å
O ×2 at 0.1905 0.5000 0.8312; neighbours 1 V at 1.74 Å, 1 Ce at 2.30 Å, 1 Ca at 2.55 Å
O ×2 at 0.5000 0.1846 0.6720; neighbours 1 V at 1.72 Å, 2 Ce at 2.35–2.50 Å
O ×2 at 0.0000 0.6810 0.1624; neighbours 1 V at 1.69 Å, 1 Ce at 2.38 Å, 1 Ca at 2.51 Å
O ×2 at 0.3229 0.5000 0.4277; neighbours 1 V at 1.69 Å, 1 Ca at 2.38 Å, 1 Ce at 2.45 Å
O ×2 at 0.8172 0.0000 0.9196; neighbours 1 V at 1.73 Å, 2 Ce at 2.36–2.48 Å
Volume 337.4 Å³ per formula unit, formation energy -3.098 eV/atom

### CaCeV2O8
Space group I-4m2 (No. 119), 24 atoms in the conventional cell
Cell: a = 7.170 Å, c = 6.307 Å
Ca ×2 at 0.5000 0.0000 0.2500; neighbours 8 O at 2.35–2.49 Å
Ce ×2 at 0.0000 0.0000 0.5000; neighbours 8 O at 2.30–2.39 Å
V ×2 at 0.5000 0.5000 0.5000; neighbours 4 O at 1.71 Å
V ×2 at 0.5000 0.0000 0.7500; neighbours 4 O at 1.71 Å
O ×8 at 0.6787 0.5000 0.6795; neighbours 1 V at 1.71 Å, 1 Ca at 2.35 Å, 1 Ce at 2.39 Å
O ×8 at 0.0000 0.3123 0.4171; neighbours 1 V at 1.71 Å, 1 Ce at 2.30 Å, 1 Ca at 2.49 Å
Volume 162.1 Å³ per formula unit, formation energy -3.012 eV/atom

### CaCePd2
Space group Fm-3m (No. 225), 16 atoms in the conventional cell
Cell: a = 7.104 Å
Ca ×4 at 0.0000 0.0000 0.5000; neighbours 8 Pd at 3.08 Å, 6 Ce at 3.55 Å
Ce ×4 at 0.0000 0.5000 0.5000; neighbours 8 Pd at 3.08 Å, 6 Ca at 3.55 Å, 12 Ce at 5.02 Å
Pd ×8 at 0.7500 0.7500 0.2500; neighbours 4 Ca at 3.08 Å, 4 Ce at 3.08 Å
Volume 89.6 Å³ per formula unit, formation energy -0.703 eV/atom